Relaxed crystal structures (calculated, from a machine-learned potential, ±0.05 eV/atom)

### Pt3Ta2Se8
Space group Pbam (No. 55), 26 atoms in the conventional cell
Cell: a = 10.725 Å, b = 14.998 Å, c = 3.548 Å
Ta ×4 at 0.7116 0.3800 0.0000; neighbours 6 Se at 2.56–2.62 Å, 2 Pt at 2.87 Å
Pt ×4 at 0.8721 0.2823 0.5000; neighbours 5 Se at 2.46–2.59 Å, 2 Ta at 2.87 Å
Pt ×2 at 0.5000 0.5000 0.5000; neighbours 4 Se at 2.42–2.45 Å
Se ×4 at 0.9511 0.3820 0.0000; neighbours 2 Pt at 2.47 Å, 1 Ta at 2.57 Å
Se ×4 at 0.7475 0.2112 0.0000; neighbours 2 Pt at 2.46 Å, 1 Ta at 2.56 Å
Se ×4 at 0.5404 0.3411 0.5000; neighbours 2 Pt at 2.42–2.59 Å, 2 Ta at 2.62 Å
Se ×4 at 0.7715 0.0074 0.5000; neighbours 1 Pt at 2.45 Å, 2 Ta at 2.61 Å
Volume 285.4 Å³ per formula unit, formation energy -0.688 eV/atom

### LiSnP4O12
Space group C2/c (No. 15), 72 atoms in the conventional cell
Cell: a = 15.956 Å, b = 7.026 Å, c = 9.520 Å, β = 125.18 °
Li ×4 at 0.0000 0.6943 0.2500; neighbours 4 O at 1.86–1.98 Å
Sn ×4 at 0.0000 0.1668 0.2500; neighbours 6 O at 2.18–2.34 Å
P ×8 at 0.6431 0.6543 0.6871; neighbours 4 O at 1.49–1.58 Å
P ×8 at 0.6383 0.0635 0.6236; neighbours 4 O at 1.47–1.61 Å
O ×8 at 0.6230 0.2242 0.7081; neighbours 1 P at 1.49 Å, 1 Sn at 2.34 Å
O ×8 at 0.6521 0.8746 0.7278; neighbours 2 P at 1.58 Å
O ×8 at 0.6251 0.6151 0.5178; neighbours 1 P at 1.49 Å, 1 Sn at 2.18 Å
O ×8 at 0.7502 0.5793 0.8395; neighbours 2 P at 1.56–1.61 Å
O ×8 at 0.9356 0.9128 0.2855; neighbours 1 P at 1.50 Å, 1 Li at 1.98 Å, 1 Sn at 2.18 Å
O ×8 at 0.9340 0.5305 0.0628; neighbours 1 P at 1.47 Å, 1 Li at 1.86 Å
Volume 218.1 Å³ per formula unit, formation energy -2.308 eV/atom

### Nb3Os
Space group Fm-3m (No. 225), 16 atoms in the conventional cell
Cell: a = 6.420 Å
Nb ×8 at 0.7500 0.2500 0.7500; neighbours 4 Os at 2.78 Å, 10 Nb at 2.78–3.21 Å
Nb ×4 at 0.5000 0.0000 0.0000; neighbours 8 Nb at 2.78 Å, 6 Os at 3.21 Å
Os ×4 at 0.0000 0.0000 0.0000; neighbours 14 Nb at 2.78–3.21 Å
Volume 66.2 Å³ per formula unit, formation energy -0.266 eV/atom

### Li7Fe7P6O24F3
Space group P6_3 (No. 173), 94 atoms in the conventional cell
Cell: a = 13.364 Å, c = 6.271 Å
Li ×6 at 0.1795 0.2604 0.7383; neighbours 5 O at 2.00–2.36 Å
Li ×6 at 0.3696 0.4869 0.2420; neighbours 1 F at 1.87 Å, 3 O at 2.02–2.09 Å
Li ×2 at 0.6667 0.3333 0.6489; neighbours 3 F at 1.86 Å
Fe ×6 at 0.7007 0.1237 0.9894; neighbours 5 O at 2.02–2.18 Å, 1 F at 2.17 Å
Fe ×6 at 0.7005 0.1206 0.4858; neighbours 5 O at 2.03–2.15 Å, 1 F at 2.15 Å
Fe ×2 at 0.0000 0.0000 0.9882; neighbours 6 O at 2.22 Å
P ×6 at 0.1799 0.2459 0.2379; neighbours 4 O at 1.52–1.56 Å
P ×6 at 0.3677 0.4857 0.7392; neighbours 4 O at 1.53–1.56 Å
O ×6 at 0.1219 0.1119 0.2383; neighbours 1 P at 1.56 Å, 1 Li at 2.09 Å, 2 Fe at 2.22 Å
O ×6 at 0.6899 0.0042 0.2375; neighbours 1 P at 1.56 Å, 1 Li at 2.09 Å, 2 Fe at 2.15–2.18 Å
O ×6 at 0.3646 0.3676 0.7413; neighbours 1 P at 1.56 Å, 2 Fe at 2.14 Å, 1 Li at 2.15 Å
O ×6 at 0.1418 0.2822 0.4381; neighbours 1 P at 1.52 Å, 1 Li at 2.01 Å, 1 Fe at 2.04 Å
O ×6 at 0.1410 0.2812 0.0377; neighbours 1 P at 1.52 Å, 1 Li at 2.00 Å, 1 Fe at 2.03 Å
O ×6 at 0.4297 0.5495 0.5357; neighbours 1 P at 1.53 Å, 1 Fe at 2.02 Å, 1 Li at 2.02 Å
O ×6 at 0.2425 0.4601 0.7379; neighbours 1 P at 1.53 Å, 2 Fe at 2.10–2.12 Å, 1 Li at 2.36 Å
O ×6 at 0.5524 0.1254 0.4432; neighbours 1 P at 1.53 Å, 1 Fe at 2.03 Å, 1 Li at 2.05 Å
F ×6 at 0.7314 0.2447 0.7326; neighbours 2 Li at 1.86 Å, 2 Fe at 2.15–2.17 Å
Volume 485.0 Å³ per formula unit, formation energy -2.407 eV/atom

### SbTe
Space group P-3m1 (No. 164), 12 atoms in the conventional cell
Cell: a = 4.261 Å, c = 23.801 Å
Sb ×2 at 0.0000 0.0000 0.1282; neighbours 6 Te at 2.99–3.15 Å
Sb ×2 at 0.3333 0.6667 0.2928; neighbours 6 Te at 3.00–3.14 Å
Sb ×2 at 0.3333 0.6667 0.5325; neighbours 3 Sb at 2.91 Å
Te ×2 at 0.3333 0.6667 0.0567; neighbours 3 Sb at 2.99 Å
Te ×2 at 0.3333 0.6667 0.7894; neighbours 6 Sb at 3.14 Å
Te ×2 at 0.0000 0.0000 0.3645; neighbours 3 Sb at 3.00 Å
Volume 62.4 Å³ per formula unit, formation energy -0.092 eV/atom

### LiMg14CoO16
Space group P4/mmm (No. 123), 32 atoms in the conventional cell
Cell: a = 8.342 Å, c = 4.156 Å
Li ×1 at 0.5000 0.5000 0.0000; neighbours 6 O at 2.08–2.18 Å
Mg ×2 at 0.0000 0.5000 0.0000; neighbours 6 O at 1.99–2.22 Å
Mg ×4 at 0.0000 0.2514 0.5000; neighbours 6 O at 2.07–2.10 Å
Mg ×4 at 0.5000 0.2571 0.5000; neighbours 6 O at 2.03–2.15 Å
Mg ×4 at 0.2555 0.2555 0.0000; neighbours 6 O at 2.04–2.14 Å
Co ×1 at 0.0000 0.0000 0.0000; neighbours 6 O at 1.95–2.08 Å
O ×4 at 0.2335 0.0000 0.0000; neighbours 1 Co at 1.95 Å, 5 Mg at 2.08–2.22 Å
O ×4 at 0.2390 0.5000 0.0000; neighbours 5 Mg at 1.99–2.08 Å, 1 Li at 2.18 Å
O ×4 at 0.2482 0.2482 0.5000; neighbours 6 Mg at 2.07–2.10 Å
O ×1 at 0.0000 0.0000 0.5000; neighbours 2 Co at 2.08 Å, 4 Mg at 2.10 Å
O ×2 at 0.0000 0.5000 0.5000; neighbours 6 Mg at 2.07–2.15 Å
O ×1 at 0.5000 0.5000 0.5000; neighbours 4 Mg at 2.03 Å, 2 Li at 2.08 Å
Volume 289.3 Å³ per formula unit, formation energy -2.920 eV/atom

### Yb2Si
Space group Pnma (No. 62), 12 atoms in the conventional cell
Cell: a = 7.339 Å, b = 4.776 Å, c = 8.954 Å
Yb ×4 at 0.6587 0.2500 0.5738; neighbours 4 Si at 2.95–3.01 Å, 8 Yb at 3.48–3.63 Å
Yb ×4 at 0.5209 0.2500 0.1841; neighbours 5 Si at 3.09–3.48 Å, 10 Yb at 3.48–4.08 Å
Si ×4 at 0.7499 0.2500 0.8946; neighbours 9 Yb at 2.95–3.48 Å
Volume 78.5 Å³ per formula unit, formation energy -0.471 eV/atom

### Al2Se3
Space group R3 (No. 146), 30 atoms in the conventional cell
Cell: a = 6.635 Å, c = 19.028 Å
Al ×9 at 0.9987 0.3429 0.2823; neighbours 4 Se at 2.27–2.52 Å
Al ×3 at 0.3333 0.6667 0.1458; neighbours 4 Se at 2.33–2.68 Å
Se ×3 at 0.6667 0.3333 0.0063; neighbours 3 Al at 2.44 Å
Se ×9 at 0.9884 0.3169 0.1630; neighbours 2 Al at 2.27–2.33 Å
Se ×3 at 0.3333 0.6667 0.0048; neighbours 4 Al at 2.52–2.68 Å
Se ×3 at 0.0000 0.0000 0.0074; neighbours 3 Al at 2.44 Å
Volume 120.9 Å³ per formula unit, formation energy -0.979 eV/atom